Crystal structures (calculated, machine-learned potential, ±0.05 eV/atom)

### CaBi2GeO6
Space group C2 (No. 5), 20 atoms in the conventional cell
Cell: a = 9.517 Å, b = 5.779 Å, c = 5.887 Å, β = 121.94 °
Ca ×2; neighbours 6 O at 2.22–2.43 Å
Ge ×2; neighbours 6 O at 1.87–1.96 Å
Bi ×4; neighbours 6 O at 2.12–2.91 Å
O ×4; neighbours 1 Ge at 1.87 Å, 1 Bi at 2.17 Å, 1 Ca at 2.43 Å
O ×4; neighbours 1 Ge at 1.96 Å, 3 Bi at 2.12–2.87 Å, 1 Ca at 2.22 Å
O ×4; neighbours 1 Ge at 1.91 Å, 2 Bi at 2.18–2.91 Å, 1 Ca at 2.28 Å
Volume 137.4 Å³ per formula unit, formation energy -1.854 eV/atom

### KCaBiHfO6
Space group F-43m (No. 216), 40 atoms in the conventional cell
Cell: a = 8.184 Å
K ×4; neighbours 12 O at 2.89 Å
Ca ×4; neighbours 12 O at 2.89 Å
Hf ×4; neighbours 6 O at 2.05 Å
Bi ×4; neighbours 6 O at 2.05 Å
O ×24; neighbours 1 Bi at 2.05 Å, 1 Hf at 2.05 Å, 2 K at 2.89 Å, 2 Ca at 2.89 Å
Volume 137.0 Å³ per formula unit, formation energy -2.410 eV/atom

### Ca2HgBi
Space group Amm2 (No. 38), 8 atoms in the conventional cell
Cell: a = 4.561 Å, b = 4.480 Å, c = 11.588 Å
Ca ×2; neighbours 4 Hg at 3.22 Å, 3 Bi at 3.24–3.39 Å, 6 Ca at 3.87–4.16 Å
Ca ×2; neighbours 3 Hg at 3.08–3.52 Å, 4 Bi at 3.25 Å, 6 Ca at 3.87–4.16 Å
Hg ×2; neighbours 7 Ca at 3.08–3.52 Å, 2 Bi at 3.12 Å
Bi ×2; neighbours 2 Hg at 3.12 Å, 7 Ca at 3.24–3.39 Å
Volume 118.4 Å³ per formula unit, formation energy -0.782 eV/atom

### CaHoBi2O6
Space group Pmn2_1 (No. 31), 20 atoms in the conventional cell
Cell: a = 8.393 Å, b = 6.054 Å, c = 5.748 Å
Ca ×2; neighbours 8 O at 2.28–2.98 Å
Ho ×2; neighbours 8 O at 2.23–3.18 Å
Bi ×4; neighbours 6 O at 2.23–2.34 Å
O ×2; neighbours 1 Ho at 2.25 Å, 2 Bi at 2.34 Å, 1 Ca at 2.48 Å
O ×4; neighbours 1 Ho at 2.23 Å, 2 Bi at 2.26 Å, 2 Ca at 2.93–2.98 Å
O ×4; neighbours 2 Bi at 2.23–2.26 Å, 1 Ca at 2.37 Å, 2 Ho at 2.52–3.18 Å
O ×2; neighbours 1 Ca at 2.28 Å, 1 Ho at 2.29 Å, 2 Bi at 2.31 Å
Volume 146.0 Å³ per formula unit, formation energy -2.146 eV/atom


Crystal structures (±3 kJ/mol per atom)

### CaBiIO2
Space group I4mm (No. 107), 10 atoms in the conventional cell
Cell: a = 3.959 Å, c = 13.282 Å
Ca ×2 at 0.0000 0.0000 0.3386
Bi ×2 at 0.5000 0.5000 0.1746
I ×2 at 0.5000 0.5000 0.4864
O ×4 at 0.5000 0.0000 0.2502
Volume 104.1 Å³ per formula unit, formation energy -941 kJ/mol
Same arrangement of atoms: CdBiIO2

---

### SrCaInBiO6
Space group F-43m (No. 216), 40 atoms in the conventional cell
Cell: a = 8.231 Å
Sr ×4 at 0.7500 0.2500 0.2500
Ca ×4 at 0.2500 0.7500 0.7500
In ×4 at 0.5000 0.5000 0.5000
Bi ×4 at 0.5000 0.5000 0.0000
O ×24 at 0.5000 0.7531 0.5000
Volume 139.4 Å³ per formula unit, formation energy -1973 kJ/mol
Same arrangement of atoms: SrEuYNbO6, SrCoTbEuO6, SrEuDyWO6, SrSmZrTiO6

---

### KCaBiNbO6
Space group F-43m (No. 216), 40 atoms in the conventional cell
Cell: a = 8.257 Å
K ×4 at 0.2500 0.2500 0.2500
Ca ×4 at 0.7500 0.7500 0.7500
Nb ×4 at 0.0000 0.5000 0.0000
Bi ×4 at 0.0000 0.5000 0.5000
O ×24 at 0.7620 0.5000 0.0000
Volume 140.7 Å³ per formula unit, formation energy -2102 kJ/mol
Same arrangement of atoms: BaSrNiPrO6, PrEuHfVO6, LiBaPrTeO6, NaCaGdWO6

---

### KCaBiSnO6
Space group F-43m (No. 216), 40 atoms in the conventional cell
Cell: a = 8.112 Å
K ×4 at 0.5000 0.5000 0.5000
Ca ×4 at 0.5000 0.5000 0.0000
Sn ×4 at 0.7500 0.2500 0.2500
Bi ×4 at 0.7500 0.7500 0.2500
O ×24 at 0.9987 0.2500 0.2500
Volume 133.4 Å³ per formula unit, formation energy -1730 kJ/mol
Same arrangement of atoms: KCeNdMnO6, NaSrBiHfO6, SrCeEuCrO6, SrCaMnWO6

---

### KCaBiTiO6
Space group F-43m (No. 216), 40 atoms in the conventional cell
Cell: a = 7.964 Å
K ×4 at 0.7500 0.7500 0.7500
Ca ×4 at 0.2500 0.7500 0.7500
Ti ×4 at 0.5000 0.5000 0.5000
Bi ×4 at 0.0000 0.5000 0.5000
O ×24 at 0.2569 0.5000 0.5000
Volume 126.3 Å³ per formula unit, formation energy -2168 kJ/mol
Same arrangement of atoms: BaSrInSbO6, SrCaTbFeO6, KCaHfSbO6, KMgEuWO6

---

### KCaBiWO6
Space group F-43m (No. 216), 40 atoms in the conventional cell
Cell: a = 8.365 Å
K ×4 at 0.5000 0.5000 0.5000
Ca ×4 at 0.5000 0.5000 0.0000
Bi ×4 at 0.2500 0.2500 0.2500
W ×4 at 0.2500 0.2500 0.7500
O ×24 at 0.5220 0.7500 0.7500
Volume 146.3 Å³ per formula unit, formation energy -1999 kJ/mol
Same arrangement of atoms: CaPrCrZrO6, KSrBiNbO6, BaSrNiWO6, NaPrZrVO6

---

### SrCaLaBiO6
Space group P-4n2 (No. 118), 20 atoms in the conventional cell
Cell: a = 5.852 Å, c = 8.512 Å
Sr ×2 at 0.0000 0.5000 0.7500
Ca ×2 at 0.5000 0.5000 0.0000
La ×2 at 0.5000 0.0000 0.7500
Bi ×2 at 0.5000 0.5000 0.5000
O ×4 at 0.5000 0.5000 0.7417
O ×8 at 0.8146 0.6603 0.4893
Volume 145.8 Å³ per formula unit, formation energy -2503 kJ/mol
Same arrangement of atoms: SrCeEuNbO6

---

### SrCaLaBiO6
Space group Pc (No. 7), 20 atoms in the conventional cell
Cell: a = 5.815 Å, b = 6.045 Å, c = 10.149 Å, β = 124.84 °
Sr ×2 at 0.7387 0.7017 0.7508
Ca ×2 at 0.5024 0.7443 0.0010
La ×2 at 0.2707 0.1902 0.7535
Bi ×2 at 0.0011 0.2533 0.0004
O ×2 at 0.2350 0.5455 0.0622
O ×2 at 0.7443 0.0262 0.4378
O ×2 at 0.3344 0.0567 0.0489
O ×2 at 0.6498 0.5671 0.4434
O ×2 at 0.1390 0.7989 0.7375
O ×2 at 0.8847 0.2938 0.7644
Volume 146.4 Å³ per formula unit, formation energy -2591 kJ/mol